# Relaxed crystal structures (computed, machine-learned potential, ±0.03 eV per atom)

### Ni3Fe2VP6O24
Space group R3 (No. 146), 108 atoms in the conventional cell
Cell: a = 8.492 Å, c = 19.792 Å
V ×3 at 0.3333 0.6667 0.5180; neighbours 6 O at 1.74–2.02 Å
Fe ×3 at 0.3333 0.6667 0.6673; neighbours 6 O at 2.05–2.07 Å
Fe ×3 at 0.3333 0.6667 0.1700; neighbours 6 O at 2.00–2.04 Å
Ni ×3 at 0.3333 0.6667 0.0254; neighbours 6 O at 1.95–2.13 Å
Ni ×3 at 0.3333 0.6667 0.8132; neighbours 6 O at 1.87–2.04 Å
Ni ×3 at 0.3333 0.6667 0.3073; neighbours 6 O at 1.94–2.06 Å
P ×9 at 0.3665 0.0327 0.0805; neighbours 4 O at 1.47–1.61 Å
P ×9 at 0.7069 0.0035 0.2510; neighbours 4 O at 1.48–1.59 Å
O ×9 at 0.3247 0.8653 0.3525; neighbours 1 P at 1.47 Å, 1 Ni at 1.94 Å
O ×9 at 0.1739 0.0066 0.0741; neighbours 1 P at 1.54 Å, 1 Ni at 2.04 Å, 1 Fe at 2.05 Å
O ×9 at 0.1441 0.4963 0.4760; neighbours 1 P at 1.61 Å, 1 V at 1.74 Å
O ×9 at 0.3538 0.8539 0.1009; neighbours 1 P at 1.52 Å, 1 Fe at 2.04 Å, 1 Ni at 2.13 Å
O ×9 at 0.1531 0.6970 0.8551; neighbours 1 P at 1.51 Å, 1 Ni at 1.87 Å
O ×9 at 0.6680 0.1680 0.2575; neighbours 1 P at 1.59 Å, 1 V at 2.02 Å, 1 Fe at 2.07 Å
O ×9 at 0.5186 0.8353 0.2364; neighbours 1 P at 1.55 Å, 1 Fe at 2.00 Å, 1 Ni at 2.06 Å
O ×9 at 0.5432 0.8714 0.9825; neighbours 1 P at 1.48 Å, 1 Ni at 1.95 Å
Volume 412.0 Å³ per formula unit, formation energy -74.07 eV per formula unit

### Tm2CrS4
Space group Pca2_1 (No. 29), 56 atoms in the conventional cell
Cell: a = 12.454 Å, b = 7.418 Å, c = 12.395 Å
Tm ×4 at 0.1287 0.8858 0.5636; neighbours 6 S at 2.63–2.71 Å
Tm ×4 at 0.8645 0.8636 0.7328; neighbours 7 S at 2.68–2.96 Å
Tm ×4 at 0.1083 0.3871 0.9249; neighbours 6 S at 2.63–2.73 Å
Tm ×4 at 0.8656 0.3639 0.7281; neighbours 7 S at 2.68–2.91 Å
Cr ×4 at 0.1086 0.8845 0.9308; neighbours 6 S at 2.43–2.90 Å
Cr ×4 at 0.1260 0.3834 0.5613; neighbours 6 S at 2.43–2.82 Å
S ×4 at 0.9490 0.6150 0.8768; neighbours 2 Cr at 2.47–2.90 Å, 3 Tm at 2.67–2.82 Å
S ×4 at 0.9910 0.6169 0.6168; neighbours 1 Cr at 2.51 Å, 4 Tm at 2.68–2.81 Å
S ×4 at 0.2116 0.8847 0.7609; neighbours 1 Cr at 2.47 Å, 3 Tm at 2.66–2.69 Å
S ×4 at 0.7612 0.8495 0.5178; neighbours 2 Cr at 2.47–2.77 Å, 3 Tm at 2.63–2.96 Å
S ×4 at 0.9710 0.1153 0.8701; neighbours 1 Cr at 2.54 Å, 4 Tm at 2.70–2.87 Å
S ×4 at 0.9734 0.1146 0.6090; neighbours 2 Cr at 2.43–2.82 Å, 3 Tm at 2.63–2.77 Å
S ×4 at 0.2096 0.3874 0.7385; neighbours 1 Cr at 2.43 Å, 3 Tm at 2.63–2.68 Å
S ×4 at 0.7762 0.3527 0.5115; neighbours 2 Cr at 2.48–2.78 Å, 3 Tm at 2.63–2.91 Å
Volume 143.1 Å³ per formula unit, formation energy -13.31 eV per formula unit

### Sr2BiNbO6
Space group Pn-3 (No. 201), 40 atoms in the conventional cell, origin choice 2
Cell: a = 8.374 Å
Sr ×2 at 0.2500 0.2500 0.2500; neighbours 12 O at 2.96 Å
Sr ×6 at 0.7500 0.7500 0.2500; neighbours 8 O at 2.49–3.05 Å
Nb ×4 at 0.0000 0.0000 0.0000; neighbours 6 O at 1.99 Å
Bi ×4 at 0.5000 0.5000 0.5000; neighbours 6 O at 2.31 Å
O ×24 at 0.9636 0.0447 0.2300; neighbours 1 Nb at 1.99 Å, 1 Bi at 2.31 Å, 3 Sr at 2.49–3.05 Å
Volume 146.8 Å³ per formula unit, formation energy -26.43 eV per formula unit